K3LuF6 polymorphs (calculated, from a machine-learned potential, ±7 meV/atom)

A) P2_1/c, 179.1 Å³ per formula unit, energy above the lowest 0 meV/atom
   K: 6 F at 2.55–2.63 Å
   K: 8 F at 2.61–3.38 Å
   Lu: 6 F at 2.12 Å
   F: 1 Lu at 2.13 Å, 4 K at 2.63–3.38 Å
   F: 1 Lu at 2.13 Å, 3 K at 2.61–2.66 Å
   F: 1 Lu at 2.12 Å, 4 K at 2.55–3.10 Å
B) Fm-3m, 191.1 Å³ per formula unit, energy above the lowest 78 meV/atom
   K: 12 F at 3.24 Å
   K: 6 F at 2.47 Å
   Lu: 6 F at 2.11 Å
   F: 1 Lu at 2.11 Å, 5 K at 2.47–3.24 Å

Relaxed crystal structures (±0.05 eV per atom)

### LiLu2Rh
Space group Fm-3m (No. 225), 16 atoms in the conventional cell
Cell: a = 6.780 Å
Li ×4 at 0.5000 0.5000 0.5000; neighbours 8 Lu at 2.94 Å
Lu ×8 at 0.2500 0.7500 0.7500; neighbours 4 Rh at 2.94 Å, 4 Li at 2.94 Å, 6 Lu at 3.39 Å
Rh ×4 at 0.0000 0.0000 0.0000; neighbours 8 Lu at 2.94 Å
Volume 77.9 Å³ per formula unit, formation energy -2.06 eV per formula unit

### LiLuRh2
Space group Fm-3m (No. 225), 16 atoms in the conventional cell
Cell: a = 6.264 Å
Li ×4 at 0.0000 0.5000 0.5000; neighbours 8 Rh at 2.71 Å, 6 Lu at 3.13 Å
Lu ×4 at 0.5000 0.5000 0.5000; neighbours 8 Rh at 2.71 Å, 6 Li at 3.13 Å, 12 Lu at 4.43 Å
Rh ×8 at 0.7500 0.2500 0.2500; neighbours 4 Lu at 2.71 Å, 4 Li at 2.71 Å, 6 Rh at 3.13 Å
Volume 61.4 Å³ per formula unit, formation energy -1.96 eV per formula unit

### Li2LuUS4
Space group I-4m2 (No. 119), 16 atoms in the conventional cell
Cell: a = 5.426 Å, c = 11.010 Å
Li ×2 at 0.5000 0.0000 0.2500; neighbours 6 S at 2.71–2.85 Å
Li ×2 at 0.5000 0.5000 0.5000; neighbours 6 S at 2.71 Å
Lu ×2 at 0.5000 0.0000 0.7500; neighbours 6 S at 2.66–2.71 Å
U ×2 at 0.0000 0.0000 0.5000; neighbours 6 S at 2.71–2.79 Å
S ×4 at 0.5000 0.5000 0.2531; neighbours 2 Lu at 2.71 Å, 3 Li at 2.71 Å, 1 U at 2.79 Å
S ×4 at 0.5000 0.0000 0.5084; neighbours 1 Lu at 2.66 Å, 3 Li at 2.71–2.85 Å, 2 U at 2.71 Å
Volume 162.1 Å³ per formula unit, formation energy -15.12 eV per formula unit

### LiLuSn2
Space group Cmcm (No. 63), 16 atoms in the conventional cell
Cell: a = 4.297 Å, b = 19.002 Å, c = 4.308 Å
Li ×4 at 0.0000 0.8272 0.7500; neighbours 5 Sn at 2.41–2.60 Å, 4 Lu at 3.27 Å
Lu ×4 at 0.0000 0.6103 0.7500; neighbours 4 Li at 3.27 Å, 10 Sn at 3.28–3.67 Å, 4 Lu at 4.30 Å
Sn ×4 at 0.0000 0.9540 0.7500; neighbours 1 Li at 2.41 Å, 2 Sn at 2.77 Å, 6 Lu at 3.28–3.67 Å
Sn ×4 at 0.5000 0.7497 0.7500; neighbours 4 Li at 2.60 Å, 4 Sn at 3.04 Å, 4 Lu at 3.41 Å
Volume 87.9 Å³ per formula unit, formation energy -1.58 eV per formula unit

LiLuO2 polymorphs (±0.6 kcal/mol)

A) I4_1/amd, 47.1 Å³ per formula unit, energy above the lowest 0.0 kcal/mol; a = 4.352 Å, c = 9.956 Å; origin choice 2
   Li (0.000, 0.750, 0.625): 4 O at 2.19 Å
   Lu (0.000, 0.250, 0.875): 6 O at 2.19–2.24 Å
   O (0.000, 0.750, 0.900): 3 Lu at 2.19–2.24 Å, 2 Li at 2.19 Å

B) R-3m, 45.8 Å³ per formula unit, energy above the lowest 6.4 kcal/mol; a = 3.265 Å, c = 14.897 Å
   Li (0.333, 0.667, 0.667): 6 O at 2.30 Å
   Lu (0.000, 0.000, 0.500): 6 O at 2.22 Å
   O (0.333, 0.667, 0.422): 3 Lu at 2.22 Å, 3 Li at 2.30 Å